Crystal structure (computed, from a machine-learned potential, ±0.03 eV/atom)

### Na2MgV2O4F4
Space group Pm (No. 6), 13 atoms in the conventional cell
Cell: a = 6.545 Å, b = 3.746 Å, c = 6.754 Å, β = 106.72 °
Na ×1 at 0.4085 0.5000 0.7963
Na ×1 at 0.5817 0.0000 0.1997
Mg ×1 at 0.0573 0.0000 0.4569
V ×1 at 0.8871 0.0000 0.8123
V ×1 at 0.0986 0.5000 0.1683
O ×1 at 0.7913 0.0000 0.5581
O ×1 at 0.1988 0.5000 0.4386
O ×1 at 0.9314 0.5000 0.8846
O ×1 at 0.0661 0.0000 0.1424
F ×1 at 0.3707 0.5000 0.1152
F ×1 at 0.6204 0.0000 0.8747
F ×1 at 0.1787 0.0000 0.7571
F ×1 at 0.8196 0.5000 0.2402
Volume 158.6 Å³ per formula unit, formation energy -2.821 eV/atom

Crystal structures (±0.03 eV per atom)

NaSrMg2F7
Space group Imma (No. 74), 44 atoms in the conventional cell
Cell: a = 7.222 Å, b = 7.477 Å, c = 10.306 Å
Na ×4 at 0.2500 0.2500 0.7500; neighbours 8 F at 2.16–2.65 Å
Sr ×4 at 0.5000 0.5000 0.5000; neighbours 8 F at 2.33–2.57 Å
Mg ×4 at 0.2500 0.2500 0.2500; neighbours 6 F at 1.98 Å
Mg ×4 at 0.5000 0.5000 0.0000; neighbours 6 F at 1.98 Å
F ×4 at 0.0000 0.2500 0.8653; neighbours 2 Na at 2.16 Å, 2 Sr at 2.33 Å
F ×4 at 0.0000 0.2500 0.1711; neighbours 2 Mg at 1.98 Å, 2 Sr at 2.57 Å
F ×4 at 0.5000 0.7500 0.0682; neighbours 2 Mg at 2.00 Å, 2 Na at 2.60 Å
F ×16 at 0.7021 0.5560 0.8761; neighbours 2 Mg at 1.98 Å, 1 Sr at 2.54 Å, 1 Na at 2.65 Å
Volume 139.1 Å³ per formula unit, formation energy -42.07 eV per formula unit

MgNb2O4F2
Space group C2 (No. 5), 18 atoms in the conventional cell
Cell: a = 9.612 Å, b = 5.089 Å, c = 5.679 Å, β = 124.51 °
Mg ×2 at 0.0000 0.3280 0.5000; neighbours 1 F at 1.98 Å, 4 O at 2.00–2.08 Å
Nb ×4 at 0.7391 0.7615 0.2350; neighbours 4 O at 1.85–2.17 Å, 2 F at 2.07–2.26 Å
O ×4 at 0.3258 0.9700 0.1118; neighbours 1 Mg at 2.00 Å, 2 Nb at 2.00 Å
O ×4 at 0.3174 0.9618 0.5580; neighbours 2 Nb at 1.85–2.17 Å, 1 Mg at 2.08 Å
F ×2 at 0.0000 0.9394 0.5000; neighbours 1 Mg at 1.98 Å, 2 Nb at 2.26 Å
F ×2 at 0.5000 0.5961 0.0000; neighbours 2 Nb at 2.07 Å
Volume 114.5 Å³ per formula unit, formation energy -24.91 eV per formula unit